## Relaxed crystal structures (calculated, ±0.7 kcal/mol per atom)

Mn2O3
Space group R-3 (No. 148), 240 atoms in the conventional cell
Cell: a = 10.269 Å, c = 25.678 Å
Mn ×18 at 0.8328 0.6675 0.4150; neighbours 6 O at 1.89–2.66 Å
Mn ×9 at 0.0000 0.5000 0.5000; neighbours 6 O at 1.90–2.33 Å
Mn ×9 at 0.6667 0.8333 0.3333; neighbours 6 O at 1.91–2.35 Å
Mn ×6 at 0.3333 0.6667 0.4298; neighbours 9 O at 2.28–2.49 Å
Mn ×3 at 0.0000 0.0000 0.5000; neighbours 6 O at 2.23 Å, 2 Mn at 2.82 Å
Mn ×3 at 0.3333 0.6667 0.6667; neighbours 6 O at 2.31 Å
Mn ×18 at 0.4866 0.5077 0.3724; neighbours 6 O at 1.88–2.17 Å
Mn ×18 at 0.8281 0.6545 0.5397; neighbours 6 O at 1.87–2.18 Å
Mn ×6 at 0.0000 0.0000 0.3902; neighbours 6 O at 1.87–1.94 Å, 1 Mn at 2.82 Å
Mn ×6 at 0.3333 0.6667 0.5517; neighbours 6 O at 1.90 Å
O ×18 at 0.9288 0.6335 0.3564; neighbours 4 Mn at 1.92–2.35 Å
O ×18 at 0.4561 0.0759 0.5608; neighbours 4 Mn at 1.90–2.45 Å
O ×18 at 0.7299 0.6962 0.4711; neighbours 4 Mn at 1.87–2.33 Å
O ×18 at 0.8430 0.5511 0.6090; neighbours 4 Mn at 1.88–2.28 Å
O ×18 at 0.0100 0.8453 0.6444; neighbours 4 Mn at 1.87–2.26 Å
O ×18 at 0.9917 0.1447 0.5633; neighbours 4 Mn at 1.94–2.23 Å
O ×18 at 0.3202 0.8078 0.5067; neighbours 5 Mn at 1.91–2.66 Å
O ×18 at 0.3386 0.5248 0.5980; neighbours 4 Mn at 1.90–2.31 Å
Volume 48.9 Å³ per formula unit, formation energy -228 kcal/mol

---

Li4Co3V3W2O16
Space group Cm (No. 8), 56 atoms in the conventional cell
Cell: a = 10.128 Å, b = 5.892 Å, c = 9.613 Å, β = 90.29 °
Li ×2 at 0.3311 0.0000 0.9042; neighbours 4 O at 1.95–1.99 Å
Li ×2 at 0.0017 0.0000 0.9878; neighbours 4 O at 1.81–2.02 Å
Li ×2 at 0.0083 0.0000 0.4852; neighbours 4 O at 1.82–2.02 Å
Li ×2 at 0.6632 0.0000 0.4057; neighbours 4 O at 1.91–1.97 Å
V ×2 at 0.1765 0.0000 0.2282; neighbours 6 O at 1.82–2.22 Å
V ×4 at 0.5938 0.2431 0.7198; neighbours 6 O at 1.91–2.18 Å, 1 V at 2.86 Å
Co ×4 at 0.4102 0.2429 0.2119; neighbours 6 O at 1.98–2.17 Å
Co ×2 at 0.8288 0.0000 0.7131; neighbours 6 O at 1.96–2.17 Å
W ×2 at 0.3431 0.0000 0.4933; neighbours 6 O at 1.84–2.07 Å
W ×2 at 0.6648 0.0000 0.9938; neighbours 6 O at 1.84–2.05 Å
O ×4 at 0.4198 0.2404 0.5850; neighbours 1 W at 1.84 Å, 1 Li at 2.02 Å, 1 Co at 2.17 Å, 1 V at 2.18 Å
O ×2 at 0.4753 0.0000 0.3513; neighbours 1 W at 1.92 Å, 1 Li at 1.97 Å, 2 Co at 2.07 Å
O ×2 at 0.3124 0.0000 0.1059; neighbours 1 V at 1.82 Å, 1 Li at 1.95 Å, 2 Co at 2.01 Å
O ×2 at 0.0083 0.0000 0.2957; neighbours 1 Li at 1.82 Å, 1 V at 1.83 Å, 2 Co at 1.98 Å
O ×2 at 0.0042 0.0000 0.7995; neighbours 1 Li at 1.81 Å, 2 V at 1.93 Å, 1 Co at 1.96 Å
O ×4 at 0.2504 0.2142 0.3532; neighbours 1 V at 1.89 Å, 1 Li at 1.97 Å, 1 W at 2.07 Å, 1 Co at 2.12 Å
O ×2 at 0.8280 0.0000 0.0799; neighbours 1 W at 1.84 Å, 1 Li at 1.97 Å, 2 Co at 2.14 Å
O ×2 at 0.1799 0.0000 0.5934; neighbours 1 W at 1.92 Å, 1 Li at 2.02 Å, 2 V at 2.13 Å
O ×4 at 0.7366 0.2240 0.8500; neighbours 1 V at 1.91 Å, 1 Li at 1.96 Å, 1 W at 2.05 Å, 1 Co at 2.09 Å
O ×2 at 0.6592 0.0000 0.6046; neighbours 1 Li at 1.91 Å, 2 V at 1.93 Å, 1 Co at 2.00 Å
O ×4 at 0.5890 0.2395 0.0884; neighbours 1 W at 1.85 Å, 1 Li at 2.02 Å, 1 Co at 2.17 Å, 1 V at 2.22 Å
O ×2 at 0.5206 0.0000 0.8500; neighbours 1 Li at 1.99 Å, 1 W at 2.01 Å, 2 V at 2.04 Å
Volume 286.8 Å³ per formula unit, formation energy -1397 kcal/mol

---

MgCuS
Space group F-43m (No. 216), 12 atoms in the conventional cell
Cell: a = 5.974 Å
Mg ×4 at 0.5000 0.5000 0.5000; neighbours 4 S at 2.59 Å
Cu ×4 at 0.7500 0.7500 0.2500
S ×4 at 0.2500 0.2500 0.7500; neighbours 4 Mg at 2.59 Å
Volume 53.3 Å³ per formula unit, formation energy -14 kcal/mol

---

Sr2AlGaW2O7
Space group Cc (No. 9), 52 atoms in the conventional cell
Cell: a = 23.542 Å, b = 5.901 Å, c = 5.136 Å, β = 101.75 °
Sr ×4 at 0.9066 0.2159 0.1664; neighbours 7 O at 2.45–3.24 Å
Sr ×4 at 0.0954 0.7838 0.8377; neighbours 7 O at 2.45–3.23 Å
Al ×4 at 0.2509 0.2501 0.5044; neighbours 4 O at 1.92 Å
Ga ×4 at 0.0012 0.6770 0.2143; neighbours 4 O at 1.83–1.89 Å
W ×4 at 0.2024 0.7490 0.4584; neighbours 4 O at 2.09 Å, 1 W at 2.24 Å
W ×4 at 0.7994 0.7486 0.0501; neighbours 4 O at 2.09 Å, 1 W at 2.24 Å
O ×4 at 0.8121 0.0728 0.9081; neighbours 1 Al at 1.93 Å, 2 W at 2.09 Å, 2 Sr at 2.49–3.24 Å
O ×4 at 0.0013 0.6148 0.8540; neighbours 2 Ga at 1.86–1.89 Å, 2 Sr at 2.45 Å
O ×4 at 0.0726 0.1946 0.8353; neighbours 1 Ga at 1.83 Å, 3 Sr at 2.48–2.72 Å
O ×4 at 0.1887 0.5769 0.7970; neighbours 1 Al at 1.92 Å, 2 W at 2.09 Å, 1 Sr at 2.56 Å
O ×4 at 0.1894 0.9267 0.1000; neighbours 1 Al at 1.93 Å, 2 W at 2.09 Å, 2 Sr at 2.49–3.23 Å
O ×4 at 0.9298 0.8049 0.2029; neighbours 1 Ga at 1.83 Å, 3 Sr at 2.48–2.70 Å
O ×4 at 0.8134 0.5774 0.7115; neighbours 1 Al at 1.92 Å, 2 W at 2.09 Å, 1 Sr at 2.56 Å
Volume 174.6 Å³ per formula unit, formation energy -676 kcal/mol